Relaxed crystal structures (calculated, ±0.05 eV per atom)

Ta5Si3
Space group P6_3/mcm (No. 193), 16 atoms in the conventional cell
Cell: a = 7.473 Å, c = 5.230 Å
Ta ×6 at 0.7547 0.7547 0.2500; neighbours 5 Si at 2.59–2.85 Å, 10 Ta at 3.16–3.19 Å
Ta ×4 at 0.6667 0.3333 0.0000; neighbours 8 Ta at 2.62–3.16 Å, 6 Si at 2.64 Å
Si ×6 at 0.0000 0.6044 0.2500; neighbours 9 Ta at 2.59–2.85 Å
Volume 126.5 Å³ per formula unit, formation energy -4.51 eV per formula unit
Same arrangement of atoms: Th5Bi3, Mo5Si3, Er5Si3, Lu5Pt3

---

TaSi2
Space group P6_222 (No. 180), 9 atoms in the conventional cell
Cell: a = 4.769 Å, c = 6.553 Å
Ta ×3 at 0.0000 0.5000 0.1667; neighbours 10 Si at 2.60–2.81 Å, 4 Ta at 3.23 Å
Si ×6 at 0.8408 0.6816 0.5000; neighbours 3 Si at 2.55–2.63 Å, 5 Ta at 2.60–2.81 Å
Volume 43.0 Å³ per formula unit, formation energy -1.48 eV per formula unit
Same arrangement of atoms: WSi2, NbGe2, NbSi2, MoSi2

---

Ta2Si
Space group I4/mcm (No. 140), 12 atoms in the conventional cell
Cell: a = 6.147 Å, c = 5.054 Å
Ta ×8 at 0.3365 0.1635 0.0000; neighbours 4 Si at 2.62 Å, 11 Ta at 2.84–3.25 Å
Si ×4 at 0.5000 0.5000 0.2500; neighbours 2 Si at 2.53 Å, 8 Ta at 2.62 Å
Volume 47.7 Å³ per formula unit, formation energy -1.88 eV per formula unit
Same arrangement of atoms: Ta2Ni, RhPb2, Th2Hg, Hf2Ge

---

Ta5Si3
Space group I4/mcm (No. 140), 32 atoms in the conventional cell
Cell: a = 9.933 Å, c = 5.088 Å
Ta ×16 at 0.5751 0.2801 0.0000; neighbours 6 Si at 2.64–2.93 Å, 9 Ta at 2.88–3.26 Å
Ta ×4 at 0.5000 0.0000 0.7500; neighbours 10 Ta at 2.54–3.15 Å, 4 Si at 2.65 Å
Si ×8 at 0.6653 0.1653 0.5000; neighbours 10 Ta at 2.64–2.93 Å
Si ×4 at 0.0000 0.0000 0.2500; neighbours 2 Si at 2.54 Å, 8 Ta at 2.64 Å
Volume 125.5 Å³ per formula unit, formation energy -5.05 eV per formula unit
Same arrangement of atoms: Ce5Sn3, Pr5Sn3, Pr5Tl3, Zr5Al3

---

TaTc2Si
Space group Imm2 (No. 44), 8 atoms in the conventional cell
Cell: a = 3.137 Å, b = 4.159 Å, c = 8.806 Å
Ta ×2 at 0.0000 0.0000 0.2500; neighbours 8 Tc at 2.60–3.01 Å, 4 Si at 2.76–2.98 Å, 4 Ta at 3.14–4.16 Å
Si ×2 at 0.0000 0.5000 0.0077; neighbours 8 Tc at 2.61–3.11 Å, 4 Ta at 2.76–2.98 Å
Tc ×2 at 0.5000 0.5000 0.2452; neighbours 4 Ta at 2.60 Å, 4 Si at 2.61–3.11 Å, 6 Tc at 2.72–3.14 Å
Tc ×2 at 0.5000 0.0000 0.9972; neighbours 4 Si at 2.61 Å, 6 Tc at 2.72–3.14 Å, 4 Ta at 2.72–3.01 Å
Volume 57.4 Å³ per formula unit, formation energy -1.59 eV per formula unit

---

Ta2V3Si
Space group P6_3/mmc (No. 194), 12 atoms in the conventional cell
Cell: a = 4.973 Å, c = 8.265 Å
Ta ×4 at 0.6667 0.3333 0.4398; neighbours 3 Si at 2.91 Å, 9 V at 2.92–2.94 Å, 4 Ta at 3.04–3.14 Å
V ×6 at 0.8285 0.6570 0.7500; neighbours 4 V at 2.41–2.56 Å, 2 Si at 2.54 Å, 6 Ta at 2.92–2.94 Å
Si ×2 at 0.0000 0.0000 0.0000; neighbours 6 V at 2.54 Å, 6 Ta at 2.91 Å
Volume 88.5 Å³ per formula unit, formation energy -1.98 eV per formula unit
Same arrangement of atoms: Ta2Ni3Ga, Sc2Fe3Ru, Nb2Co3Si, W2Mn3Si

---

TaW4Si10
Space group I4/mmm (No. 139), 30 atoms in the conventional cell
Cell: a = 3.213 Å, c = 39.453 Å
Ta ×2 at 0.0000 0.0000 0.0000; neighbours 10 Si at 2.65–2.69 Å, 4 Ta at 3.21 Å
Si ×4 at 0.5000 0.5000 0.0346; neighbours 4 Si at 2.63 Å, 1 W at 2.65 Å, 4 Ta at 2.65 Å
Si ×4 at 0.0000 0.0000 0.1339; neighbours 5 Si at 2.60–2.63 Å, 5 W at 2.60–2.63 Å
Si ×4 at 0.5000 0.5000 0.2332; neighbours 5 Si at 2.59–2.63 Å, 5 W at 2.61 Å
Si ×4 at 0.0000 0.0000 0.3324; neighbours 5 Si at 2.59–2.63 Å, 5 W at 2.60 Å
Si ×4 at 0.5000 0.5000 0.4319; neighbours 5 Si at 2.60–2.63 Å, 4 W at 2.63 Å, 1 Ta at 2.69 Å
W ×4 at 0.5000 0.5000 0.1016; neighbours 10 Si at 2.60–2.65 Å, 4 W at 3.21 Å
W ×4 at 0.0000 0.0000 0.2005; neighbours 10 Si at 2.61–2.63 Å, 4 W at 3.21 Å
Volume 203.7 Å³ per formula unit, formation energy -4.76 eV per formula unit

---

TbSi2
Space group I4_1/amd (No. 141), 12 atoms in the conventional cell, origin choice 2
Cell: a = 3.944 Å, c = 14.485 Å
Tb ×4 at 0.5000 0.2500 0.1250; neighbours 12 Si at 3.03–3.13 Å, 8 Tb at 3.94–4.12 Å
Si ×8 at 0.0000 0.7500 0.2070; neighbours 3 Si at 2.33–2.37 Å, 6 Tb at 3.03–3.13 Å
Volume 56.3 Å³ per formula unit, formation energy -1.76 eV per formula unit
Same arrangement of atoms: GdSi2, DySi2, ThSi2, NdGe2

* * *

Relaxed crystal structures (±0.05 eV/atom)

TbTiSi
Space group P4/nmm (No. 129), 6 atoms in the conventional cell, origin choice 2
Cell: a = 4.016 Å, c = 7.595 Å
Tb ×2 at 0.7500 0.7500 0.3474; neighbours 5 Si at 2.96–3.17 Å, 4 Ti at 3.32 Å, 8 Tb at 3.67–4.02 Å
Ti ×2 at 0.7500 0.2500 0.0000; neighbours 4 Si at 2.69 Å, 4 Ti at 2.84 Å, 4 Tb at 3.32 Å
Si ×2 at 0.7500 0.7500 0.7647; neighbours 4 Ti at 2.69 Å, 5 Tb at 2.96–3.17 Å
Volume 61.2 Å³ per formula unit, formation energy -0.689 eV/atom
Same arrangement of atoms: CeTiGe, ErTiGe, DyScSb

TbZnSi
Space group P-6m2 (No. 187), 3 atoms in the conventional cell
Cell: a = 4.105 Å, c = 4.020 Å
Tb ×1 at 0.3333 0.6667 0.5000; neighbours 6 Si at 3.11 Å, 6 Zn at 3.11 Å, 8 Tb at 4.02–4.11 Å
Zn ×1 at 0.6667 0.3333 0.0000; neighbours 3 Si at 2.37 Å, 6 Tb at 3.11 Å
Si ×1 at 0.0000 0.0000 0.0000; neighbours 3 Zn at 2.37 Å, 6 Tb at 3.11 Å
Volume 58.7 Å³ per formula unit, formation energy -0.665 eV/atom
Same arrangement of atoms: NdNiAs, NdCuSi, CeNiAs, EuZnGe

Tc3Si
Space group P6_3/mmc (No. 194), 8 atoms in the conventional cell
Cell: a = 5.361 Å, c = 4.394 Å
Si ×2 at 0.3333 0.6667 0.7500; neighbours 12 Tc at 2.67 Å
Tc ×6 at 0.3415 0.1707 0.7500; neighbours 8 Tc at 2.62–2.75 Å, 4 Si at 2.67 Å
Volume 54.7 Å³ per formula unit, formation energy -0.112 eV/atom
Same arrangement of atoms: Tb3Np, Co3Ni, Sm3Dy, AgAu3

Tc4Si
Space group R-3m (No. 166), 15 atoms in the conventional cell
Cell: a = 2.761 Å, c = 31.557 Å
Si ×3 at 0.3333 0.6667 0.6667; neighbours 6 Tc at 2.58 Å
Tc ×6 at 0.3333 0.6667 0.9357; neighbours 3 Si at 2.58 Å, 9 Tc at 2.64–2.76 Å
Tc ×6 at 0.0000 0.0000 0.8691; neighbours 12 Tc at 2.64–2.77 Å
Volume 69.5 Å³ per formula unit, formation energy -0.101 eV/atom